Crystal structures (calculated, machine-learned potential, ±0.7 kcal/mol per atom)

### NaDySe2
Space group R-3m (No. 166), 12 atoms in the conventional cell
Cell: a = 4.121 Å, c = 20.541 Å
Na ×3 at 0.6667 0.3333 0.8333; neighbours 6 Se at 3.01 Å
Dy ×3 at 0.0000 0.0000 0.0000; neighbours 6 Se at 2.86 Å
Se ×6 at 0.0000 0.0000 0.7438; neighbours 3 Dy at 2.86 Å, 3 Na at 3.01 Å
Volume 100.7 Å³ per formula unit, formation energy −183 kcal/mol
Same arrangement of atoms: KPrS2, MnGeTe2, NaInO2, MgMnN2

### DyNbO4
Space group I4_1/a (No. 88), 24 atoms in the conventional cell, origin choice 2
Cell: a = 5.184 Å, c = 10.943 Å
Dy ×4 at 0.5000 0.7500 0.1250; neighbours 8 O at 2.34–2.36 Å
Nb ×4 at 0.0000 0.2500 0.1250; neighbours 8 O at 1.87–2.74 Å
O ×16 at 0.7509 0.4276 0.0347; neighbours 2 Nb at 1.87–2.74 Å, 2 Dy at 2.34–2.36 Å
Volume 73.5 Å³ per formula unit, formation energy −476 kcal/mol

### DyNbO4
Space group P-1 (No. 2), 12 atoms in the conventional cell
Cell: a = 4.028 Å, b = 6.978 Å, c = 7.064 Å, α = 104.96 °, β = 91.45 °, γ = 106.18 °
Dy ×2 at 0.1853 0.3934 0.2835; neighbours 6 O at 2.18–2.42 Å
Nb ×2 at 0.1458 0.1935 0.6987; neighbours 6 O at 1.81–2.23 Å
O ×2 at 0.0331 0.1011 0.3713; neighbours 2 Nb at 1.90–2.23 Å, 1 Dy at 2.21 Å
O ×2 at 0.1462 0.2673 0.9645; neighbours 1 Nb at 1.81 Å, 1 Dy at 2.18 Å
O ×2 at 0.7514 0.5195 0.3601; neighbours 1 Nb at 2.08 Å, 3 Dy at 2.19–2.42 Å
O ×2 at 0.6299 0.2409 0.6857; neighbours 2 Nb at 1.89–2.20 Å, 1 Dy at 2.40 Å
Volume 91.6 Å³ per formula unit, formation energy −459 kcal/mol

---

Crystal structures (±0.05 eV/atom)

### Dy3NbO7
Space group P1 (No. 1), 22 atoms in the conventional cell
Cell: a = 5.330 Å, b = 7.499 Å, c = 8.178 Å, α = 63.68 °, β = 87.59 °, γ = 88.68 °
Dy ×1 at 0.0399 0.9773 0.9899; neighbours 7 O at 2.20–2.47 Å
Dy ×1 at 0.9974 0.5018 0.9875; neighbours 6 O at 2.09–2.50 Å
Dy ×1 at 0.5556 0.8975 0.7444; neighbours 7 O at 2.20–2.42 Å
Dy ×1 at 0.4906 0.3889 0.7260; neighbours 6 O at 2.16–2.41 Å
Dy ×1 at 0.4891 0.6048 0.2150; neighbours 8 O at 2.19–2.90 Å
Dy ×1 at 0.4626 0.1011 0.2585; neighbours 7 O at 2.11–2.63 Å
Nb ×1 at 0.9872 0.2616 0.5205; neighbours 6 O at 1.91–2.21 Å
Nb ×1 at 0.0063 0.7720 0.4696; neighbours 6 O at 1.88–2.40 Å
O ×1 at 0.7696 0.7570 0.9958; neighbours 4 Dy at 2.19–2.27 Å
O ×1 at 0.2542 0.1411 0.6934; neighbours 1 Nb at 1.95 Å, 3 Dy at 2.31–2.43 Å
O ×1 at 0.7204 0.4518 0.4584; neighbours 1 Nb at 1.91 Å, 2 Dy at 2.22–2.32 Å
O ×1 at 0.2415 0.2561 0.9783; neighbours 4 Dy at 2.24–2.41 Å
O ×1 at 0.2693 0.7330 0.9584; neighbours 4 Dy at 2.20–2.28 Å
O ×1 at 0.2559 0.8496 0.2417; neighbours 1 Nb at 2.11 Å, 3 Dy at 2.21–2.28 Å
O ×1 at 0.7859 0.6411 0.6972; neighbours 1 Nb at 2.01 Å, 3 Dy at 2.41–2.44 Å
O ×1 at 0.8151 0.0542 0.4909; neighbours 2 Nb at 1.93–2.40 Å, 2 Dy at 2.29–2.63 Å
O ×1 at 0.2730 0.8790 0.5404; neighbours 1 Nb at 1.88 Å, 2 Dy at 2.34–2.36 Å
O ×1 at 0.1827 0.3446 0.2960; neighbours 1 Nb at 1.92 Å, 3 Dy at 2.41–2.50 Å
O ×1 at 0.6581 0.3715 0.1199; neighbours 3 Dy at 2.09–2.36 Å
O ×1 at 0.7662 0.1561 0.7734; neighbours 1 Nb at 2.16 Å, 3 Dy at 2.16–2.37 Å
O ×1 at 0.1684 0.5161 0.5361; neighbours 2 Nb at 1.94–2.21 Å, 2 Dy at 2.26–2.90 Å
O ×1 at 0.7801 0.8824 0.2727; neighbours 1 Nb at 1.91 Å, 3 Dy at 2.30–2.84 Å
Volume 146.4 Å³ per formula unit, formation energy -3.576 eV/atom

### DyNbO4
Space group P2/c (No. 13), 12 atoms in the conventional cell
Cell: a = 5.094 Å, b = 5.423 Å, c = 5.302 Å, β = 96.25 °
Dy ×2 at 0.5000 0.2405 0.2500; neighbours 8 O at 2.30–2.46 Å
Nb ×2 at 0.0000 0.6996 0.2500; neighbours 6 O at 1.85–2.24 Å
O ×4 at 0.7524 0.9189 0.0987; neighbours 1 Nb at 1.85 Å, 2 Dy at 2.30–2.36 Å
O ×4 at 0.7649 0.4394 0.9856; neighbours 2 Nb at 1.97–2.24 Å, 2 Dy at 2.32–2.46 Å
Volume 72.8 Å³ per formula unit, formation energy -3.448 eV/atom

### Sr2DyNbO6
Space group Fm-3m (No. 225), 40 atoms in the conventional cell
Cell: a = 8.322 Å
Sr ×8 at 0.2500 0.2500 0.7500; neighbours 12 O at 2.94 Å
Dy ×4 at 0.0000 0.5000 0.0000; neighbours 6 O at 2.19 Å
Nb ×4 at 0.0000 0.0000 0.0000; neighbours 6 O at 1.97 Å
O ×24 at 0.7633 0.0000 0.0000; neighbours 1 Nb at 1.97 Å, 1 Dy at 2.19 Å, 4 Sr at 2.94 Å
Volume 144.1 Å³ per formula unit, formation energy -3.349 eV/atom

### Sr2DyNbO6
Space group Pn-3 (No. 201), 40 atoms in the conventional cell, origin choice 2
Cell: a = 8.264 Å
Sr ×2 at 0.2500 0.2500 0.2500; neighbours 12 O at 2.92 Å
Sr ×6 at 0.7500 0.7500 0.2500; neighbours 12 O at 2.52–3.33 Å
Dy ×4 at 0.5000 0.5000 0.5000; neighbours 6 O at 2.23 Å
Nb ×4 at 0.0000 0.0000 0.0000; neighbours 6 O at 1.99 Å
O ×24 at 0.9682 0.0377 0.2352; neighbours 1 Nb at 1.99 Å, 1 Dy at 2.23 Å, 4 Sr at 2.52–3.33 Å
Volume 141.1 Å³ per formula unit, formation energy -3.399 eV/atom

### Nd3Dy
Space group Pm-3m (No. 221), 4 atoms in the conventional cell
Cell: a = 5.054 Å
Nd ×3 at 0.0000 0.5000 0.5000; neighbours 8 Nd at 3.57 Å, 4 Dy at 3.57 Å
Dy ×1 at 0.0000 0.0000 0.0000; neighbours 12 Nd at 3.57 Å
Volume 129.1 Å³ per formula unit, formation energy 0.018 eV/atom

### NdDy
Space group R3m (No. 160), 18 atoms in the conventional cell
Cell: a = 3.559 Å, c = 51.998 Å
Nd ×3 at 0.3333 0.6667 0.7781; neighbours 3 Dy at 3.54 Å, 9 Nd at 3.56–3.60 Å
Nd ×3 at 0.0000 0.0000 0.8894; neighbours 6 Dy at 3.54–3.55 Å, 6 Nd at 3.56 Å
Nd ×3 at 0.6667 0.3333 0.7212; neighbours 3 Dy at 3.55 Å, 9 Nd at 3.56–3.60 Å
Dy ×3 at 0.0000 0.0000 0.9988; neighbours 9 Dy at 3.48–3.56 Å, 3 Nd at 3.55 Å
Dy ×3 at 0.6667 0.3333 0.8336; neighbours 6 Nd at 3.54 Å, 6 Dy at 3.56 Å
Dy ×3 at 0.6667 0.3333 0.9448; neighbours 9 Dy at 3.48–3.56 Å, 3 Nd at 3.54 Å
Volume 63.4 Å³ per formula unit, formation energy 0.014 eV/atom